# Crystal structures of Ba3AlF9 (computed, from a machine-learned potential, ±7 meV/atom)

a) Pnma, 204.7 Å³ per formula unit, relative energy 7 meV/atom; a = 19.674 Å, b = 5.515 Å, c = 15.092 Å
   Ba: 9 to 11 F at 2.49–3.51 Å
   Al: 6 F at 1.78–1.83 Å
   F: 0 to 1 Al at 1.78–1.83 Å, 3 to 4 Ba at 2.49–3.51 Å
b) Pnc2, 199.4 Å³ per formula unit, relative energy 9 meV/atom; a = 7.493 Å, b = 14.784 Å, c = 14.398 Å
   Ba: 9 to 13 F at 2.56–3.35 Å
   Al: 6 F at 1.78–1.83 Å
   F: 0 to 1 Al at 1.78–1.83 Å, 3 to 4 Ba at 2.56–3.35 Å
c) Pnma, 203.2 Å³ per formula unit, relative energy 0 meV/atom; a = 10.013 Å, b = 5.503 Å, c = 14.751 Å
   Ba: 9 to 11 F at 2.50–3.40 Å
   Al: 6 F at 1.77–1.82 Å
   F: 0 to 1 Al at 1.77–1.82 Å, 3 to 4 Ba at 2.50–3.40 Å

---

# Crystal structures of Ba3BiSb

1) R3, 261.6 Å³ per formula unit, relative energy 40 meV/atom; a = 8.473 Å, c = 12.617 Å
   Ba (0.324, 0.956, 0.365): 2 Sb at 3.43–3.50 Å, 2 Bi at 3.49–3.56 Å, 8 Ba at 4.25–5.31 Å
   Bi (0.333, 0.667, 0.567): 6 Ba at 3.49–3.56 Å
   Sb (0.333, 0.667, 0.171): 6 Ba at 3.43–3.50 Å
2) Cm, 276.9 Å³ per formula unit, relative energy 0 meV/atom; a = 17.424 Å, b = 5.101 Å, c = 6.740 Å, β = 112.4 °
   Ba (0.804, 0.500, 0.905): 2 Bi at 3.48 Å, 2 Sb at 3.48 Å, 11 Ba at 4.46–5.35 Å
   Ba (0.892, 0.000, 0.492): 2 Sb at 3.44 Å, 2 Bi at 3.50 Å, 7 Ba at 4.46–5.10 Å
   Ba (0.102, 0.500, 0.202): 2 Sb at 3.48 Å, 2 Bi at 3.52 Å, 8 Ba at 4.67–5.35 Å
   Bi (0.951, 0.000, 0.050): 6 Ba at 3.48–3.52 Å
   Sb (0.749, 0.500, 0.351): 6 Ba at 3.44–3.49 Å

---

# Crystal structures of Ba3CaTi3O8 (±2 kcal/mol)

a) P1, 242.0 Å³ per formula unit, energy above the lowest 9.4 kcal/mol; a = 5.805 Å, b = 5.815 Å, c = 8.593 Å, α = 76.1 °, β = 75.9 °, γ = 60.4 °
   Ba: 7 to 11 O at 2.52–3.47 Å
   Ca: 5 O at 2.25–2.43 Å
   Ti: 3 to 6 O at 1.81–2.31 Å
   O: 1 to 2 Ti at 1.81–2.31 Å, 3 to 4 Ba at 2.52–3.47 Å, 0 to 1 Ca at 2.25–2.43 Å
b) P1, 224.3 Å³ per formula unit, energy above the lowest 0.0 kcal/mol; a = 5.760 Å, b = 5.771 Å, c = 8.305 Å, α = 70.8 °, β = 87.5 °, γ = 60.4 °
   Ba: 8 to 10 O at 2.58–3.32 Å
   Ca: 6 O at 2.21–2.41 Å
   Ti: 5 O at 1.85–2.22 Å
   O: 1 to 2 Ti at 1.85–2.22 Å, 0 to 1 Ca at 2.21–2.41 Å, 3 to 4 Ba at 2.58–3.32 Å